Ternary fluorides from TaF5 and fluorides of the alkaline earth metals (computed, ±1.5 kcal/mol)

| element | reaction | energy per formula unit of product (kcal/mol) |
| --- | --- | --- |
| Ca | CaF2 + TaF5 → CaTaF7 | -14 |
| Sr | SrF2 + TaF5 → SrTaF7 | -21 |
| Ba | BaF2 + TaF5 → BaTaF7 | -30 |

---

Ternary fluorides from ZrF4 and fluorides of the lanthanides (±0.1 eV)

| element | reaction | reaction energy per formula unit formed (eV) | change in volume (%) |
| --- | --- | --- | --- |
| La | LaF3 + 2 ZrF4 ⟶ LaZr2F11 | 0.20 | 26.5 |
| Ce | CeF3 + 2 ZrF4 ⟶ CeZr2F11 | 0.19 | 25.9 |
| Pr | PrF3 + 2 ZrF4 ⟶ PrZr2F11 | 0.21 | 25.6 |
| Nd | NdF3 + 2 ZrF4 ⟶ NdZr2F11 | 0.17 | 25.2 |

---

Ternary fluorides from SnF2 and fluorides of the alkali metals (±4 kJ/mol)

element: K, Rb, Cs
reaction: KF + SnF2 = KSnF3, RbF + SnF2 = RbSnF3, CsF + SnF2 = CsSnF3
energy per formula unit of product (kJ/mol): -44, -52, -57
change in volume (%): 2.8, 4.3, 3.6

---

Average voltages against Na, lowest structures at 0 K

| composition without Na | step | Na per unit of it | voltage against Na metal (V) | ± (V) |
| --- | --- | --- | --- | --- |
| VF5 | VF5 to Na2VF5 | 0 to 2 | 4.76 | 0.12 |
| VF6 | NaVF6 to Na3VF6 | 1 to 3 | 4.54 | 0.12 |
| V2F7 | V2F7 to Na2V2F7 | 0 to 2 | 3.46 | 0.13 |
| Fe2P2O8F3 | Na8Fe6P6O24F9 to Na3Fe2P2O8F3 | 2.67 to 3 | 5.76 | 0.4 |

---

QF3 (R3m), Q = Ca, Sr and Ba (±0.03 eV/atom)

compound: CaF3, SrF3, BaF3
a (Å): 4.166, 4.341, 4.598
c (Å): 8.967, 9.407, 9.951
volume per formula unit (Å³): 44.9, 51.2, 60.7
Q–F distance (Å): 2.33, 2.47, 2.62
formation energy (eV/atom): -2.867, -2.963, -2.989

---

Average voltages against K, lowest structures at 0 K (±0.13 V)

| composition without K | step | K per unit of it | voltage against K metal (V) |
| --- | --- | --- | --- |
| CrF3 | CrF3 to KCrF3 | 0 to 1 | 2.47 |
| CrF4 | CrF4 to KCrF4 | 0 to 1 | 6.07 |
| CrF5 | CrF5 to K2CrF5 | 0 to 2 | 6.13 |
| CrF6 | CrF6 to KCrF6 | 0 to 1 | 7.19 |
| CrF6 | KCrF6 to K2CrF6 | 1 to 2 | 6.45 |
| CrF6 | K2CrF6 to K3CrF6 | 2 to 3 | 4.76 |
| Cs2CoF6 | Cs2CoF6 to Cs2KCoF6 | 0 to 1 | 5.68 |
| Cs2CrF6 | Cs2CrF6 to Cs2KCrF6 | 0 to 1 | 5.13 |